# Crystal structures of NaMgNiO2 (calculated, machine-learned potential, ±3 kJ/mol)

a) P2/m, 74.3 Å³ per formula unit, relative energy 40.2 kJ/mol
   Na: 4 O at 2.36 Å
   Mg: 4 O at 2.00 Å
   Ni: 4 O at 2.06 Å
   O: 2 Mg at 2.00 Å, 2 Ni at 2.06 Å, 2 Na at 2.36 Å

b) P2/m, 79.3 Å³ per formula unit, relative energy 0.0 kJ/mol
   Na: 4 O at 2.32 Å
   Mg: 4 O at 2.01 Å
   Ni: 2 O at 1.81 Å
   O: 1 Ni at 1.81 Å, 2 Mg at 2.01 Å, 2 Na at 2.32 Å

c) Cm, 75.6 Å³ per formula unit, relative energy 17.9 kJ/mol
   Na: 4 O at 2.13–2.21 Å
   Mg: 4 O at 2.02–2.17 Å
   Ni: 2 O at 1.76–1.82 Å
   O: 1 Ni at 1.76 Å, 2 Mg at 2.17 Å, 2 Na at 2.21 Å
   O: 1 Ni at 1.82 Å, 2 Mg at 2.02 Å, 2 Na at 2.13 Å

d) P2/m, 76.3 Å³ per formula unit, relative energy 57.6 kJ/mol
   Na: 2 O at 2.23 Å
   Mg: 4 O at 2.00 Å
   Ni: 4 O at 2.04 Å
   O: 2 Mg at 2.00 Å, 2 Ni at 2.04 Å, 1 Na at 2.23 Å

e) R3m, 59.8 Å³ per formula unit, relative energy 28.1 kJ/mol
   Na: 6 O at 2.37–2.43 Å
   Mg: 3 O at 1.94 Å
   Ni: 3 O at 1.95 Å
   O: 3 Ni at 1.95 Å, 3 Na at 2.37 Å
   O: 3 Mg at 1.94 Å, 3 Na at 2.43 Å

f) R3m, 62.1 Å³ per formula unit, relative energy 40.8 kJ/mol
   Na: 6 O at 2.36–2.44 Å
   Mg: 3 O at 1.94 Å
   Ni: 3 O at 1.95 Å
   O: 3 Mg at 1.94 Å, 3 Na at 2.44 Å
   O: 3 Ni at 1.95 Å, 3 Na at 2.36 Å

g) R3m, 62.7 Å³ per formula unit, relative energy 3.6 kJ/mol
   Na: 4 O at 2.40–2.44 Å
   Mg: 4 O at 2.00–2.05 Å
   Ni: 3 O at 1.90 Å
   O: 3 Ni at 1.90 Å, 1 Mg at 2.00 Å, 1 Na at 2.40 Å
   O: 3 Mg at 2.05 Å, 3 Na at 2.44 Å